## Relaxed crystal structures (calculated, machine-learned potential, ±0.04 eV/atom)

### ScUS3
Space group Cmcm (No. 63), 20 atoms in the conventional cell
Cell: a = 3.741 Å, b = 12.131 Å, c = 9.137 Å
Sc ×4 at 0.5000 0.0000 0.0000
U ×4 at 0.5000 0.2517 0.7500
S ×8 at 0.5000 0.3587 0.4407
S ×4 at 0.5000 0.0806 0.2500
Volume 103.7 Å³ per formula unit, formation energy −2.081 eV/atom

### K2TbCl5
Space group Pnma (No. 62), 32 atoms in the conventional cell
Cell: a = 12.494 Å, b = 8.529 Å, c = 7.834 Å
K ×8 at 0.6715 0.0054 0.9444
Tb ×4 at 0.9948 0.7500 0.9246
Cl ×4 at 0.8205 0.7500 0.1229
Cl ×8 at 0.9252 0.0439 0.8337
Cl ×4 at 0.9912 0.7500 0.5787
Cl ×4 at 0.7031 0.7500 0.6601
Volume 208.7 Å³ per formula unit, formation energy −2.511 eV/atom

### Li3Mn4B4O12
Space group P-1 (No. 2), 46 atoms in the conventional cell
Cell: a = 6.053 Å, b = 9.034 Å, c = 9.064 Å, α = 81.00 °, β = 81.67 °, γ = 76.51 °
Li ×2 at 0.7082 0.8097 0.4677
Li ×2 at 0.4839 0.2959 0.7149
Li ×2 at 0.2115 0.8127 0.9481
Mn ×2 at 0.5117 0.6145 0.7397
Mn ×2 at 0.2137 0.8759 0.5312
Mn ×2 at 0.7393 0.8740 0.9989
Mn ×2 at 0.0127 0.6103 0.2342
B ×2 at 0.5080 0.9576 0.7334
B ×2 at 0.2673 0.5311 0.5184
B ×2 at 0.7152 0.5442 0.0136
B ×2 at 0.0079 0.9441 0.2372
O ×2 at 0.5239 0.8340 0.6552
O ×2 at 0.6900 0.4349 0.6368
O ×2 at 0.5445 0.0954 0.6594
O ×2 at 0.2803 0.6409 0.6063
O ×2 at 0.2264 0.3926 0.5801
O ×2 at 0.0543 0.0882 0.6079
O ×2 at 0.7132 0.6540 0.1025
O ×2 at 0.6906 0.3997 0.0735
O ×2 at 0.5622 0.0607 0.1142
O ×2 at 0.0340 0.8308 0.1454
O ×2 at 0.2391 0.4241 0.1429
O ×2 at 0.0262 0.0896 0.1811
Volume 236.5 Å³ per formula unit, formation energy −2.434 eV/atom